Relaxed crystal structures (calculated, from a machine-learned potential, ±0.05 eV per atom)

### TmRhO3
Space group Pnma (No. 62), 20 atoms in the conventional cell
Cell: a = 5.694 Å, b = 7.500 Å, c = 5.170 Å
Tm ×4 at 0.4148 0.2500 0.5308; neighbours 8 O at 2.19–2.65 Å
Rh ×4 at 0.0000 0.0000 0.5000; neighbours 6 O at 2.03–2.05 Å
O ×8 at 0.1891 0.0635 0.8242; neighbours 2 Rh at 2.05 Å, 3 Tm at 2.23–2.65 Å
O ×4 at 0.5550 0.2500 0.1371; neighbours 2 Rh at 2.03 Å, 2 Tm at 2.19–2.23 Å
Volume 55.2 Å³ per formula unit, formation energy -12.31 eV per formula unit

### Sr7Ag3
Space group P6_3mc (No. 186), 20 atoms in the conventional cell
Cell: a = 11.255 Å, c = 7.245 Å
Sr ×2 at 0.6667 0.3333 0.4457; neighbours 3 Ag at 3.24 Å, 12 Sr at 4.06–4.39 Å
Sr ×6 at 0.2494 0.1247 0.2458; neighbours 3 Ag at 3.30 Å, 11 Sr at 4.17–4.36 Å
Sr ×6 at 0.0831 0.5416 0.4425; neighbours 4 Ag at 3.31–3.95 Å, 11 Sr at 3.97–4.39 Å
Ag ×6 at 0.6214 0.8107 0.1677; neighbours 8 Sr at 3.24–3.95 Å
Volume 397.4 Å³ per formula unit, formation energy -1.45 eV per formula unit
Same arrangement of atoms: Sr7Au3, Rh7B3, Tc7B3, Fe7C3

### HfB4H16
Space group P-43m (No. 215), 21 atoms in the conventional cell
Cell: a = 5.742 Å
Hf ×1 at 0.0000 0.0000 0.0000; neighbours 12 H at 2.11 Å, 4 B at 2.28 Å
B ×4 at 0.2290 0.7710 0.7710; neighbours 4 H at 1.18–1.24 Å, 1 Hf at 2.28 Å
H ×12 at 0.7409 0.7409 0.0164; neighbours 1 B at 1.24 Å, 1 Hf at 2.11 Å
H ×4 at 0.3479 0.3479 0.3479; neighbours 1 B at 1.18 Å
Volume 189.4 Å³ per formula unit, formation energy -3.63 eV per formula unit
Same arrangement of atoms: ZrB4H16